Relaxed crystal structures (computed, ±0.03 eV per atom)

Fe3TlTe3
Space group P6_3/m (No. 176), 14 atoms in the conventional cell
Cell: a = 9.222 Å, c = 4.220 Å
Tl ×2 at 0.3333 0.6667 0.7500
Fe ×6 at 0.1470 0.9784 0.7500
Te ×6 at 0.3576 0.3103 0.7500
Volume 155.4 Å³ per formula unit, formation energy -0.91 eV per formula unit

Na2TeO3
Space group P2_1/c (No. 14), 24 atoms in the conventional cell
Cell: a = 4.912 Å, b = 10.215 Å, c = 6.808 Å, β = 92.03 °
Na ×4 at 0.7549 0.4134 0.3594
Na ×4 at 0.2559 0.2472 0.0968
Te ×4 at 0.7387 0.0828 0.3344
O ×4 at 0.7721 0.2162 0.1468
O ×4 at 0.2478 0.4377 0.3334
O ×4 at 0.3601 0.0952 0.3517
Volume 85.3 Å³ per formula unit, formation energy -10.23 eV per formula unit